## Polymorphs of LiV4O8 (calculated, ±2 kcal/mol)

1) Cm, 139.6 Å³ per formula unit, energy above the lowest 15.4 kcal/mol; a = 7.736 Å, b = 6.324 Å, c = 5.708 Å, β = 90.3 °
   Li: 4 O at 1.82–1.93 Å
   V: 5 to 6 O at 1.69–2.22 Å, 1 V at 2.79–2.86 Å
   O: 2 to 3 V at 1.69–2.22 Å, 0 to 1 Li at 1.82–1.93 Å
2) C2/m, 138.1 Å³ per formula unit, energy above the lowest 0.0 kcal/mol; a = 12.411 Å, b = 3.739 Å, c = 6.255 Å, β = 107.9 °
   Li: 4 O at 1.87–1.98 Å
   V: 6 O at 1.68–2.13 Å, 0 to 1 V at 2.62 Å
   O: 2 to 4 V at 1.68–2.13 Å, 0 to 1 Li at 1.87–1.98 Å
3) Amm2, 144.4 Å³ per formula unit, energy above the lowest 6.9 kcal/mol; a = 6.078 Å, b = 5.583 Å, c = 8.512 Å
   Li: 4 O at 1.88–2.07 Å
   V: 4 to 6 O at 1.66–2.08 Å
   O: 2 to 3 V at 1.66–2.08 Å, 0 to 1 Li at 1.88–2.07 Å


## Polymorphs of LiV4P3O12 (±3 kcal/mol)

1) P2_1, 244.3 Å³ per formula unit, energy above the lowest 27.2 kcal/mol
   Li: 4 O at 2.00–2.19 Å
   V: 5 to 6 O at 2.02–2.63 Å
   P: 4 O at 1.49–1.59 Å
   O: 1 P at 1.49–1.59 Å, 0 to 1 Li at 2.00–2.19 Å, 1 to 3 V at 2.02–2.63 Å
2) I-42d, 207.0 Å³ per formula unit, energy above the lowest 0.0 kcal/mol
   Li: 4 O at 2.18 Å
   V: 6 O at 2.06–2.19 Å
   P: 4 O at 1.53–1.56 Å
   O: 1 P at 1.53–1.56 Å, 2 V at 2.06–2.19 Å, 0 to 1 Li at 2.18 Å
3) P2_1/c, 250.1 Å³ per formula unit, energy above the lowest 25.3 kcal/mol
   Li: 3 O at 1.91–1.96 Å
   V: 5 to 6 O at 2.02–2.34 Å
   P: 4 O at 1.50–1.60 Å
   O: 1 P at 1.50–1.60 Å, 1 to 3 V at 2.02–2.34 Å, 0 to 1 Li at 1.91–1.96 Å
4) Pnma, 220.0 Å³ per formula unit, energy above the lowest 27.5 kcal/mol
   Li: 5 O at 1.97–2.33 Å
   V: 6 O at 2.07–2.45 Å
   P: 4 O at 1.52–1.57 Å
   O: 1 P at 1.52–1.57 Å, 1 to 3 V at 2.07–2.45 Å, 0 to 2 Li at 1.97–2.33 Å


## Polymorphs of LiV5O10 (±10 kJ/mol)

a) P1, 170.8 Å³ per formula unit, relative energy 0.0 kJ/mol; a = 5.290 Å, b = 5.479 Å, c = 7.163 Å, α = 81.0 °, β = 69.1 °, γ = 61.7 °
   Li: 5 O at 1.86–2.34 Å
   V: 6 O at 1.69–2.50 Å
   O: 3 V at 1.69–2.50 Å, 0 to 1 Li at 1.86–2.34 Å

b) P1, 171.5 Å³ per formula unit, relative energy 31.5 kJ/mol; a = 4.945 Å, b = 5.042 Å, c = 7.600 Å, α = 72.5 °, β = 73.0 °, γ = 78.6 °
   Li: 4 O at 1.90–1.97 Å
   V: 6 O at 1.65–2.41 Å, 0 to 2 V at 2.59–2.81 Å
   O: 2 to 4 V at 1.65–2.41 Å, 0 to 1 Li at 1.90–1.97 Å